## Crystal structure (computed, from a machine-learned potential, ±0.03 eV/atom)

### FeBi4S7
Space group C2/m (No. 12), 24 atoms in the conventional cell
Cell: a = 12.690 Å, b = 3.940 Å, c = 11.786 Å, β = 104.26 °
Fe ×2 at 0.5000 0.5000 0.5000
Bi ×4 at 0.3790 0.5000 0.0758
Bi ×4 at 0.1812 0.5000 0.3397
S ×4 at 0.0305 0.0000 0.3068
S ×4 at 0.2465 0.5000 0.8573
S ×4 at 0.1452 0.5000 0.5480
S ×2 at 0.0000 0.5000 0.0000
Volume 285.6 Å³ per formula unit, formation energy −0.306 eV/atom